Crystal structure (calculated, ±1.2 kcal/mol per atom)

### Re4Al17Si2
Space group Pm-3 (No. 200), 138 atoms in the conventional cell
Cell: a = 12.848 Å
Al ×12 at 0.1640 0.1023 0.0000
Al ×12 at 0.3325 0.3989 0.5000
Al ×6 at 0.3614 0.0000 0.0000
Al ×6 at 0.1118 0.5000 0.5000
Al ×24 at 0.1219 0.1876 0.3038
Al ×24 at 0.3905 0.3139 0.1933
Al ×12 at 0.8741 0.8952 0.5000
Al ×6 at 0.6899 0.0000 0.5000
Re ×12 at 0.1654 0.2998 0.5000
Re ×12 at 0.6732 0.7927 0.0000
Si ×12 at 0.0000 0.6827 0.4021
Volume 353.5 Å³ per formula unit, formation energy -114 kcal/mol

---

Crystal structures (±4 kJ/mol per atom)

CsCu4Se3
Space group P4/mmm (No. 123), 8 atoms in the conventional cell
Cell: a = 4.068 Å, c = 9.971 Å
Cs ×1 at 0.5000 0.5000 0.5000; neighbours 8 Se at 3.60 Å
Cu ×4 at 0.5000 0.0000 0.1512; neighbours 4 Se at 2.42–2.53 Å
Se ×2 at 0.0000 0.0000 0.7177; neighbours 4 Cu at 2.42 Å, 4 Cs at 3.60 Å
Se ×1 at 0.5000 0.5000 0.0000; neighbours 8 Cu at 2.53 Å
Volume 165.0 Å³ per formula unit, formation energy -410 kJ/mol
Same arrangement of atoms: RbCu4S3, TlCu4S3, Bi3BrO4, TlCu4Se3

---

Na11TiNb2Si4P2O26
Space group P1 (No. 1), 46 atoms in the conventional cell
Cell: a = 5.488 Å, b = 7.133 Å, c = 14.406 Å, α = 92.56 °, β = 95.40 °, γ = 90.67 °
Na ×1 at 0.5102 0.7611 0.4980; neighbours 6 O at 2.30–2.56 Å
Na ×1 at 0.4926 0.2539 0.4968; neighbours 6 O at 2.24–2.67 Å
Na ×1 at 0.2933 0.0054 0.2630; neighbours 8 O at 2.30–2.85 Å
Na ×1 at 0.7011 0.9964 0.7408; neighbours 8 O at 2.28–2.80 Å
Na ×1 at 0.8054 0.4913 0.1347; neighbours 6 O at 2.23–2.57 Å
Na ×1 at 0.1939 0.5057 0.8649; neighbours 6 O at 2.24–2.59 Å
Na ×1 at 0.0007 0.5020 0.4997; neighbours 6 O at 2.32–2.56 Å
Na ×1 at 0.7554 0.2647 0.9232; neighbours 5 O at 2.23–2.91 Å
Na ×1 at 0.2421 0.7347 0.0781; neighbours 6 O at 2.24–3.04 Å
Na ×1 at 0.8161 0.0152 0.1009; neighbours 5 O at 2.21–3.00 Å
Na ×1 at 0.1820 0.9814 0.8978; neighbours 4 O at 2.22–2.38 Å
Ti ×1 at 0.0315 0.0000 0.4916; neighbours 6 O at 1.71–2.15 Å
Nb ×1 at 0.6988 0.5106 0.7163; neighbours 6 O at 1.76–2.23 Å
Nb ×1 at 0.2999 0.4913 0.2830; neighbours 6 O at 1.76–2.22 Å
Si ×1 at 0.7970 0.2043 0.3155; neighbours 4 O at 1.60–1.65 Å
Si ×1 at 0.1981 0.7964 0.6851; neighbours 4 O at 1.60–1.64 Å
Si ×1 at 0.8189 0.7787 0.3018; neighbours 4 O at 1.60–1.65 Å
Si ×1 at 0.1837 0.2213 0.6951; neighbours 4 O at 1.60–1.65 Å
P ×1 at 0.6858 0.7424 0.9344; neighbours 4 O at 1.53–1.57 Å
P ×1 at 0.3117 0.2544 0.0664; neighbours 4 O at 1.53–1.57 Å
O ×1 at 0.7465 0.5686 0.8706; neighbours 1 P at 1.57 Å, 1 Nb at 2.23 Å, 2 Na at 2.33–2.51 Å
O ×1 at 0.2506 0.4289 0.1298; neighbours 1 P at 1.57 Å, 1 Nb at 2.22 Å, 2 Na at 2.34–2.50 Å
O ×1 at 0.5879 0.2562 0.0585; neighbours 1 P at 1.53 Å, 3 Na at 2.21–2.23 Å
O ×1 at 0.4095 0.7410 0.9424; neighbours 1 P at 1.53 Å, 3 Na at 2.22–2.24 Å
O ×1 at 0.5699 0.6703 0.2559; neighbours 1 Si at 1.63 Å, 1 Nb at 2.02 Å, 3 Na at 2.57–3.04 Å
O ×1 at 0.4334 0.3280 0.7426; neighbours 1 Si at 1.64 Å, 1 Nb at 2.02 Å, 2 Na at 2.59–2.80 Å
O ×1 at 0.9478 0.3050 0.7435; neighbours 1 Si at 1.63 Å, 1 Nb at 2.04 Å, 3 Na at 2.49–2.91 Å
O ×1 at 0.0560 0.6987 0.2527; neighbours 1 Si at 1.64 Å, 1 Nb at 2.04 Å, 3 Na at 2.50–2.82 Å
O ×1 at 0.5324 0.2849 0.2811; neighbours 1 Si at 1.61 Å, 1 Nb at 1.96 Å, 1 Na at 2.36 Å
O ×1 at 0.4610 0.7127 0.7198; neighbours 1 Si at 1.61 Å, 1 Nb at 1.96 Å, 1 Na at 2.39 Å
O ×1 at 0.9836 0.6872 0.7300; neighbours 1 Si at 1.61 Å, 1 Nb at 1.99 Å, 2 Na at 2.57–2.72 Å
O ×1 at 0.0102 0.3193 0.2728; neighbours 1 Si at 1.61 Å, 1 Nb at 1.99 Å, 2 Na at 2.56–2.75 Å
O ×1 at 0.8253 0.7229 0.0310; neighbours 1 P at 1.54 Å, 3 Na at 2.28–2.32 Å
O ×1 at 0.1724 0.2729 0.9697; neighbours 1 P at 1.54 Å, 3 Na at 2.28–2.32 Å
O ×1 at 0.7653 0.9275 0.8940; neighbours 1 P at 1.54 Å, 4 Na at 2.28–3.00 Å
O ×1 at 0.2322 0.0706 0.1080; neighbours 1 P at 1.54 Å, 3 Na at 2.30–2.42 Å
O ×1 at 0.7471 0.9858 0.5844; neighbours 1 Ti at 2.15 Å, 3 Na at 2.29–2.67 Å
O ×1 at 0.2690 0.0037 0.4230; neighbours 1 Ti at 1.71 Å, 3 Na at 2.31–2.42 Å
O ×1 at 0.7952 0.9935 0.2641; neighbours 2 Si at 1.65 Å, 3 Na at 2.38–2.76 Å
O ×1 at 0.2079 0.0085 0.7347; neighbours 2 Si at 1.64 Å, 3 Na at 2.38–2.79 Å
O ×1 at 0.6794 0.4888 0.5934; neighbours 1 Nb at 1.76 Å, 3 Na at 2.30–2.56 Å
O ×1 at 0.3227 0.5166 0.4057; neighbours 1 Nb at 1.76 Å, 3 Na at 2.32–2.48 Å
O ×1 at 0.8450 0.7866 0.4133; neighbours 1 Si at 1.60 Å, 1 Ti at 2.06 Å, 2 Na at 2.31–2.54 Å
O ×1 at 0.1680 0.2140 0.5835; neighbours 1 Si at 1.60 Å, 1 Ti at 2.06 Å, 2 Na at 2.29–2.56 Å
O ×1 at 0.8341 0.1964 0.4268; neighbours 1 Si at 1.60 Å, 1 Ti at 1.99 Å, 2 Na at 2.24–2.50 Å
O ×1 at 0.1570 0.7989 0.5739; neighbours 1 Si at 1.60 Å, 1 Ti at 1.99 Å, 2 Na at 2.33–2.44 Å
Volume 560.8 Å³ per formula unit, formation energy -12015 kJ/mol

---

UTe3O9
Space group Pa-3 (No. 205), 104 atoms in the conventional cell
Cell: a = 11.298 Å
U ×4 at 0.0000 0.0000 0.0000; neighbours 8 O at 1.80–2.47 Å
U ×4 at 0.0000 0.5000 0.0000; neighbours 8 O at 1.80–2.41 Å
Te ×24 at 0.4498 0.2646 0.7163; neighbours 4 O at 1.86–2.14 Å
O ×8 at 0.4083 0.9083 0.5917; neighbours 1 U at 1.80 Å
O ×24 at 0.1576 0.1139 0.5878; neighbours 2 Te at 1.93–2.13 Å, 1 U at 2.41 Å
O ×8 at 0.9079 0.4079 0.0921; neighbours 1 U at 1.80 Å
O ×24 at 0.4146 0.5973 0.8238; neighbours 1 Te at 1.86 Å, 1 U at 2.47 Å
O ×8 at 0.2730 0.2730 0.2730; neighbours 3 Te at 2.14 Å
Volume 180.3 Å³ per formula unit, formation energy -2281 kJ/mol

---

LiCo6O2F10
Space group P-1 (No. 2), 19 atoms in the conventional cell
Cell: a = 4.750 Å, b = 4.784 Å, c = 9.178 Å, α = 89.91 °, β = 89.73 °, γ = 88.65 °
Li ×1 at 0.5000 0.0000 0.0000; neighbours 4 F at 1.83–2.03 Å, 2 O at 2.09 Å
Co ×2 at 0.0245 0.9630 0.8288; neighbours 1 O at 1.98 Å, 5 F at 2.02–2.10 Å
Co ×1 at 0.0000 0.0000 0.5000; neighbours 6 F at 2.03 Å
Co ×1 at 0.5000 0.5000 0.0000; neighbours 2 O at 1.80 Å, 4 F at 2.06–2.09 Å
Co ×2 at 0.4951 0.4999 0.6737; neighbours 1 O at 2.02 Å, 5 F at 2.05–2.16 Å
O ×2 at 0.6483 0.2957 0.1470; neighbours 3 Co at 1.80–2.02 Å, 1 Li at 2.09 Å
F ×2 at 0.1756 0.2139 0.9945; neighbours 1 Li at 1.83 Å, 3 Co at 2.07–2.09 Å
F ×2 at 0.1871 0.2031 0.6683; neighbours 3 Co at 2.03–2.06 Å
F ×2 at 0.1720 0.2307 0.3357; neighbours 3 Co at 2.02–2.07 Å
F ×2 at 0.6770 0.2416 0.8433; neighbours 1 Li at 2.03 Å, 3 Co at 2.06–2.16 Å
F ×2 at 0.6800 0.2898 0.5025; neighbours 3 Co at 2.03–2.07 Å
Volume 208.5 Å³ per formula unit, formation energy -3863 kJ/mol

---

Sr2CoRuO6
Space group R-3 (No. 148), 30 atoms in the conventional cell
Cell: a = 5.519 Å, c = 13.410 Å
Sr ×6 at 0.0000 0.0000 0.2501; neighbours 12 O at 2.57–2.95 Å
Co ×3 at 0.0000 0.0000 0.5000; neighbours 6 O at 1.98 Å
Ru ×3 at 0.3333 0.6667 0.6667; neighbours 6 O at 1.93 Å
O ×18 at 0.1345 0.7973 0.5841; neighbours 1 Ru at 1.93 Å, 1 Co at 1.98 Å, 4 Sr at 2.57–2.95 Å
Volume 117.9 Å³ per formula unit, formation energy -1947 kJ/mol
Same arrangement of atoms: MgLa2TiO6, NiLa2MnO6, Ba2PrSbO6, Ba2BiTaO6

---

LiFeP3O9
Space group P2_12_12_1 (No. 19), 56 atoms in the conventional cell
Cell: a = 8.357 Å, b = 8.523 Å, c = 8.645 Å
Li ×4 at 0.1515 0.8608 0.8832; neighbours 6 O at 2.03–2.38 Å
Fe ×4 at 0.1292 0.1419 0.6583; neighbours 6 O at 2.08–2.14 Å
P ×4 at 0.0267 0.6796 0.1831; neighbours 4 O at 1.48–1.59 Å
P ×4 at 0.1883 0.5207 0.6900; neighbours 4 O at 1.49–1.60 Å
P ×4 at 0.2018 0.1933 0.0590; neighbours 4 O at 1.48–1.60 Å
O ×4 at 0.0407 0.2285 0.1526; neighbours 2 P at 1.58 Å
O ×4 at 0.0904 0.3860 0.6360; neighbours 1 P at 1.49 Å, 1 Li at 2.04 Å, 1 Fe at 2.11 Å
O ×4 at 0.1073 0.1244 0.4157; neighbours 1 P at 1.48 Å, 1 Li at 2.04 Å, 1 Fe at 2.11 Å
O ×4 at 0.1241 0.6171 0.8199; neighbours 1 P at 1.49 Å, 1 Fe at 2.14 Å, 1 Li at 2.16 Å
O ×4 at 0.1284 0.8077 0.1201; neighbours 1 P at 1.49 Å, 1 Fe at 2.10 Å, 1 Li at 2.11 Å
O ×4 at 0.1374 0.5367 0.2354; neighbours 2 P at 1.59 Å
O ×4 at 0.1584 0.1394 0.9022; neighbours 1 P at 1.48 Å, 1 Fe at 2.12 Å, 1 Li at 2.38 Å
O ×4 at 0.1894 0.9051 0.6549; neighbours 1 P at 1.49 Å, 1 Li at 2.03 Å, 1 Fe at 2.08 Å
O ×4 at 0.2259 0.6336 0.5470; neighbours 2 P at 1.60 Å
Volume 153.9 Å³ per formula unit, formation energy -3264 kJ/mol